Polymorphs of LiPd2Au (computed, ±3 kJ/mol)

a) I4/mmm, 58.3 Å³ per formula unit, energy above the lowest 0.0 kJ/mol
   Li: 4 Au at 2.74 Å, 8 Pd at 2.75 Å
   Pd: 4 Pd at 2.74 Å, 4 Li at 2.75 Å, 4 Au at 2.75 Å
   Au: 4 Li at 2.74 Å, 8 Pd at 2.75 Å

b) Fm-3m, 59.1 Å³ per formula unit, energy above the lowest 11.4 kJ/mol
   Li: 8 Pd at 2.68 Å, 6 Au at 3.09 Å
   Pd: 4 Au at 2.68 Å, 4 Li at 2.68 Å, 6 Pd at 3.09 Å
   Au: 8 Pd at 2.68 Å, 6 Li at 3.09 Å


Polymorphs of LiPdH (±1.9 kJ/mol)

1) P4/mmm, 35.5 Å³ per formula unit, energy above the lowest 74.6 kJ/mol; a = 2.726 Å, c = 4.784 Å
   Li (0.500, 0.500, 0.500): 4 Li at 2.73 Å
   H (0.000, 0.000, 0.000): 4 Pd at 1.93 Å
   Pd (0.500, 0.500, 0.000): 4 H at 1.93 Å

2) P4/mmm, 29.7 Å³ per formula unit, energy above the lowest 0.0 kJ/mol; a = 2.764 Å, c = 3.888 Å
   Li (0.000, 0.000, 0.500): 2 H at 1.94 Å
   H (0.000, 0.000, 0.000): 2 Li at 1.94 Å, 4 Pd at 1.95 Å
   Pd (0.500, 0.500, 0.000): 4 H at 1.95 Å


Polymorphs of LiPdTl2 (±0.6 kcal/mol)

a) Fm-3m, 73.6 Å³ per formula unit, energy above the lowest 0.0 kcal/mol
   Li: 8 Tl at 2.88 Å, 6 Pd at 3.33 Å
   Tl: 4 Pd at 2.88 Å, 4 Li at 2.88 Å, 6 Tl at 3.33 Å
   Pd: 8 Tl at 2.88 Å, 6 Li at 3.33 Å
b) Imm2, 81.1 Å³ per formula unit, energy above the lowest 6.8 kcal/mol
   Li: 2 Pd at 2.63 Å, 6 Tl at 2.88–3.09 Å
   Tl: 3 Pd at 2.75 Å, 3 Li at 2.88–3.09 Å, 7 Tl at 3.32–3.62 Å
   Pd: 2 Li at 2.63 Å, 6 Tl at 2.75 Å